## Crystal structures (calculated, ±1.5 kcal/mol per atom)

Li4Mn3V3W2O16
Space group Cm (No. 8), 56 atoms in the conventional cell
Cell: a = 10.343 Å, b = 5.981 Å, c = 9.653 Å, β = 90.70 °
Li ×2 at 0.6606 0.0000 0.9090; neighbours 4 O at 1.91–2.03 Å
Li ×2 at 0.0145 0.0000 0.9869; neighbours 4 O at 1.82–2.08 Å
Li ×2 at 0.0073 0.0000 0.4850; neighbours 4 O at 1.80–2.07 Å
Li ×2 at 0.3265 0.0000 0.4038; neighbours 4 O at 1.98–2.09 Å
Mn ×2 at 0.8309 0.0000 0.2118; neighbours 6 O at 2.01–2.20 Å
Mn ×4 at 0.4117 0.7544 0.7094; neighbours 6 O at 2.03–2.20 Å
V ×4 at 0.5934 0.7561 0.2194; neighbours 6 O at 1.91–2.20 Å
V ×2 at 0.1755 0.0000 0.7300; neighbours 6 O at 1.80–2.26 Å
W ×2 at 0.6630 0.0000 0.4918; neighbours 6 O at 1.85–2.05 Å
W ×2 at 0.3427 0.0000 0.9941; neighbours 6 O at 1.84–2.08 Å
O ×4 at 0.5903 0.7633 0.5882; neighbours 1 W at 1.86 Å, 1 Li at 2.05 Å, 1 Mn at 2.20 Å, 1 V at 2.26 Å
O ×2 at 0.5215 0.0000 0.3502; neighbours 1 W at 1.99 Å, 2 V at 2.07 Å, 1 Li at 2.09 Å
O ×2 at 0.6544 0.0000 0.1063; neighbours 1 Li at 1.91 Å, 2 V at 1.93 Å, 1 Mn at 2.08 Å
O ×2 at 0.0083 0.0000 0.2985; neighbours 1 Li at 1.80 Å, 2 V at 1.93 Å, 1 Mn at 2.01 Å
O ×2 at 0.0127 0.0000 0.7980; neighbours 1 V at 1.81 Å, 1 Li at 1.82 Å, 2 Mn at 2.03 Å
O ×4 at 0.7326 0.7763 0.3502; neighbours 1 V at 1.91 Å, 1 Li at 1.98 Å, 1 W at 2.05 Å, 1 Mn at 2.15 Å
O ×2 at 0.1831 0.0000 0.0956; neighbours 1 W at 1.93 Å, 1 Li at 2.02 Å, 2 V at 2.16 Å
O ×2 at 0.8260 0.0000 0.5731; neighbours 1 W at 1.85 Å, 1 Li at 2.07 Å, 2 Mn at 2.19 Å
O ×4 at 0.2500 0.7889 0.8542; neighbours 1 V at 1.90 Å, 1 Li at 2.03 Å, 1 W at 2.08 Å, 1 Mn at 2.20 Å
O ×2 at 0.3050 0.0000 0.6069; neighbours 1 V at 1.80 Å, 1 Li at 1.98 Å, 2 Mn at 2.08 Å
O ×4 at 0.4202 0.7623 0.0841; neighbours 1 W at 1.84 Å, 1 Li at 2.08 Å, 1 V at 2.20 Å, 1 Mn at 2.20 Å
O ×2 at 0.4730 0.0000 0.8557; neighbours 1 W at 1.91 Å, 1 Li at 2.00 Å, 2 Mn at 2.13 Å
Volume 298.5 Å³ per formula unit, formation energy −1503 kcal/mol

NbSe2
Space group C222_1 (No. 20), 24 atoms in the conventional cell
Cell: a = 3.436 Å, b = 5.951 Å, c = 36.748 Å
Nb ×8 at 0.2388 0.4996 0.4153; neighbours 6 Se at 2.59 Å
Se ×8 at 0.2607 0.3323 0.1304; neighbours 3 Nb at 2.59 Å
Se ×8 at 0.7388 0.6671 0.5395; neighbours 3 Nb at 2.59 Å
Volume 93.9 Å³ per formula unit, formation energy −64 kcal/mol

CoYbGaO4
Space group R3m (No. 160), 21 atoms in the conventional cell
Cell: a = 3.406 Å, c = 24.987 Å
Yb ×3 at 0.3333 0.6667 0.6685; neighbours 7 O at 2.22–3.01 Å
Ga ×3 at 0.0000 0.0000 0.7869; neighbours 5 O at 1.89–1.97 Å
Co ×3 at 0.3333 0.6667 0.8816; neighbours 5 O at 1.98–2.32 Å
O ×3 at 0.0000 0.0000 0.7112; neighbours 1 Ga at 1.89 Å, 3 Yb at 2.24 Å
O ×3 at 0.3333 0.6667 0.9610; neighbours 1 Co at 1.98 Å, 3 Yb at 2.22 Å
O ×3 at 0.0000 0.0000 0.8637; neighbours 1 Ga at 1.92 Å, 3 Co at 2.02 Å
O ×3 at 0.3333 0.6667 0.7888; neighbours 3 Ga at 1.97 Å, 1 Co at 2.32 Å, 1 Yb at 3.01 Å
Volume 83.7 Å³ per formula unit, formation energy −401 kcal/mol
Same arrangement of atoms: CoLuGaO4, MgScAlO4, ErMnFeO4

CrCu2In
Space group Fm-3m (No. 225), 16 atoms in the conventional cell
Cell: a = 6.162 Å
Cr ×4 at 0.0000 0.5000 0.0000; neighbours 8 Cu at 2.67 Å, 6 In at 3.08 Å
In ×4 at 0.0000 0.0000 0.0000; neighbours 8 Cu at 2.67 Å, 6 Cr at 3.08 Å
Cu ×8 at 0.2500 0.2500 0.7500; neighbours 4 Cr at 2.67 Å, 4 In at 2.67 Å, 6 Cu at 3.08 Å
Volume 58.5 Å³ per formula unit, formation energy 9 kcal/mol
Same arrangement of atoms: MgMnIr2, TiFeCo2, RbK2As, MgPd2Sb

FeC3SO3
Space group P-1 (No. 2), 32 atoms in the conventional cell
Cell: a = 6.412 Å, b = 7.582 Å, c = 11.348 Å, α = 84.77 °, β = 75.37 °, γ = 78.94 °
Fe ×2 at 0.7955 0.1798 0.7640; neighbours 3 C at 1.79 Å, 2 S at 2.23 Å, 1 Fe at 2.54 Å
Fe ×2 at 0.3608 0.4934 0.2773; neighbours 3 C at 1.78–1.80 Å, 2 S at 2.22–2.24 Å, 1 Fe at 2.54 Å
C ×2 at 0.4533 0.9037 0.1724; neighbours 1 O at 1.14 Å, 1 Fe at 1.79 Å
C ×2 at 0.9726 0.9671 0.7279; neighbours 1 O at 1.14 Å, 1 Fe at 1.80 Å
C ×2 at 0.1484 0.7951 0.0917; neighbours 1 O at 1.14 Å, 1 Fe at 1.80 Å
C ×2 at 0.6406 0.5119 0.2132; neighbours 1 O at 1.14 Å, 1 Fe at 1.78 Å
C ×2 at 0.3325 0.3988 0.1450; neighbours 1 O at 1.14 Å, 1 Fe at 1.78 Å
C ×2 at 0.6060 0.7152 0.6336; neighbours 1 O at 1.14 Å, 1 Fe at 1.80 Å
S ×2 at 0.9801 0.3743 0.6423; neighbours 1 S at 2.03 Å, 2 Fe at 2.22 Å
S ×2 at 0.7398 0.2952 0.5839; neighbours 1 S at 2.03 Å, 2 Fe at 2.24 Å
O ×2 at 0.6130 0.9580 0.1347; neighbours 1 C at 1.14 Å
O ×2 at 0.1139 0.7785 0.9998; neighbours 1 C at 1.14 Å
O ×2 at 0.0825 0.8309 0.7059; neighbours 1 C at 1.14 Å
O ×2 at 0.4143 0.1497 0.4197; neighbours 1 C at 1.14 Å
O ×2 at 0.1817 0.4723 0.8288; neighbours 1 C at 1.14 Å
O ×2 at 0.6823 0.6644 0.9396; neighbours 1 C at 1.14 Å
Volume 130.8 Å³ per formula unit, formation energy −131 kcal/mol

PuWC2
Space group Pnma (No. 62), 16 atoms in the conventional cell
Cell: a = 5.670 Å, b = 3.299 Å, c = 10.841 Å
Pu ×4 at 0.5835 0.2500 0.8608; neighbours 7 C at 2.41–2.53 Å, 7 W at 3.22–3.31 Å, 6 Pu at 3.30–3.72 Å
W ×4 at 0.9137 0.2500 0.1061; neighbours 5 C at 2.08–2.22 Å, 4 W at 2.99–3.30 Å, 7 Pu at 3.22–3.31 Å
C ×4 at 0.6620 0.2500 0.2460; neighbours 2 W at 2.08–2.13 Å, 4 Pu at 2.45–2.52 Å
C ×4 at 0.2356 0.2500 0.9890; neighbours 3 W at 2.12–2.22 Å, 3 Pu at 2.41–2.53 Å
Volume 50.7 Å³ per formula unit, formation energy −30 kcal/mol